# Crystal structures (computed, ±0.05 eV/atom)

### Dy2Fe17N3
Space group R-3m (No. 166), 66 atoms in the conventional cell
Cell: a = 8.618 Å, c = 12.607 Å
Dy ×6; neighbours 3 N at 2.49 Å, 16 Fe at 3.09–3.32 Å
Fe ×9; neighbours 10 Fe at 2.46–2.64 Å, 2 Dy at 3.32 Å
Fe ×18; neighbours 1 N at 1.88 Å, 10 Fe at 2.43–2.71 Å, 2 Dy at 3.12 Å
Fe ×18; neighbours 1 N at 1.93 Å, 9 Fe at 2.47–2.69 Å, 2 Dy at 3.13–3.16 Å
Fe ×6; neighbours 13 Fe at 2.41–2.71 Å, 1 Dy at 3.09 Å
N ×9; neighbours 4 Fe at 1.88–1.93 Å, 2 Dy at 2.49 Å
Volume 270.3 Å³ per formula unit, formation energy -0.213 eV/atom

### Ba6Nd2Al4O15
Space group Cc (No. 9), 108 atoms in the conventional cell
Cell: a = 11.626 Å, b = 19.908 Å, c = 6.969 Å, β = 90.64 °
Ba ×4; neighbours 6 O at 2.55–2.85 Å
Ba ×4; neighbours 10 O at 2.74–3.18 Å
Ba ×4; neighbours 10 O at 2.71–3.36 Å
Ba ×4; neighbours 10 O at 2.77–3.22 Å
Ba ×4; neighbours 8 O at 2.53–2.84 Å
Ba ×4; neighbours 12 O at 2.66–3.23 Å
Nd ×4; neighbours 8 O at 2.38–2.65 Å
Nd ×4; neighbours 8 O at 2.34–2.66 Å
Al ×4; neighbours 6 O at 1.83–2.09 Å
Al ×4; neighbours 4 O at 1.73–1.79 Å
Al ×4; neighbours 4 O at 1.75–1.81 Å
Al ×4; neighbours 4 O at 1.73–1.81 Å
O ×4; neighbours 1 Al at 1.75 Å, 5 Ba at 2.63–3.15 Å
O ×4; neighbours 1 Al at 1.74 Å, 5 Ba at 2.55–3.22 Å
O ×4; neighbours 1 Al at 1.75 Å, 5 Ba at 2.58–3.36 Å
O ×4; neighbours 2 Al at 1.79–2.06 Å, 2 Nd at 2.47–2.65 Å, 2 Ba at 2.74–3.08 Å
O ×4; neighbours 2 Al at 1.81–2.07 Å, 1 Nd at 2.43 Å, 3 Ba at 2.67–3.03 Å
O ×4; neighbours 2 Al at 1.81–2.09 Å, 1 Nd at 2.48 Å, 3 Ba at 2.66–2.95 Å
O ×4; neighbours 1 Al at 1.89 Å, 1 Nd at 2.51 Å, 4 Ba at 2.66–2.77 Å
O ×4; neighbours 1 Al at 1.83 Å, 4 Ba at 2.53–2.81 Å, 1 Nd at 2.56 Å
O ×4; neighbours 1 Al at 1.91 Å, 2 Nd at 2.38–2.56 Å, 3 Ba at 2.78–2.83 Å
O ×4; neighbours 1 Al at 1.76 Å, 2 Nd at 2.34–2.66 Å, 3 Ba at 2.84–3.10 Å
O ×4; neighbours 1 Al at 1.73 Å, 1 Nd at 2.49 Å, 4 Ba at 2.54–3.13 Å
O ×4; neighbours 1 Al at 1.77 Å, 1 Nd at 2.38 Å, 4 Ba at 2.84–3.06 Å
O ×4; neighbours 1 Al at 1.77 Å, 2 Nd at 2.35–2.66 Å, 3 Ba at 2.89–3.07 Å
O ×4; neighbours 1 Al at 1.76 Å, 1 Nd at 2.38 Å, 4 Ba at 2.79–3.08 Å
O ×4; neighbours 1 Al at 1.73 Å, 4 Ba at 2.54–3.23 Å, 1 Nd at 2.58 Å
Volume 403.2 Å³ per formula unit, formation energy -3.380 eV/atom

### Sr3Mn2BiTi2O12
Space group P1 (No. 1), 20 atoms in the conventional cell
Cell: a = 5.427 Å, b = 5.495 Å, c = 9.487 Å, α = 88.67 °, β = 73.47 °, γ = 60.68 °
Sr ×1; neighbours 12 O at 2.55–3.06 Å
Sr ×1; neighbours 12 O at 2.55–2.96 Å
Sr ×1; neighbours 12 O at 2.51–2.97 Å
Ti ×1; neighbours 6 O at 1.81–2.11 Å
Ti ×1; neighbours 6 O at 1.85–2.09 Å
Mn ×1; neighbours 6 O at 1.84–2.01 Å
Mn ×1; neighbours 6 O at 1.91–2.22 Å
Bi ×1; neighbours 6 O at 2.22–2.65 Å
O ×1; neighbours 1 Ti at 1.90 Å, 1 Mn at 1.91 Å, 3 Sr at 2.55–2.82 Å
O ×1; neighbours 2 Mn at 1.91–1.96 Å, 1 Bi at 2.36 Å, 2 Sr at 2.52–3.04 Å
O ×1; neighbours 2 Ti at 1.88–2.01 Å, 4 Sr at 2.65–2.85 Å
O ×1; neighbours 1 Mn at 1.86 Å, 1 Ti at 2.05 Å, 1 Bi at 2.65 Å, 3 Sr at 2.72–2.96 Å
O ×1; neighbours 2 Mn at 1.84–2.22 Å, 1 Bi at 2.39 Å, 2 Sr at 2.66–2.75 Å
O ×1; neighbours 1 Mn at 2.01 Å, 1 Ti at 2.09 Å, 1 Bi at 2.22 Å, 3 Sr at 2.54–2.92 Å
O ×1; neighbours 1 Ti at 1.81 Å, 1 Mn at 2.10 Å, 3 Sr at 2.60–2.84 Å
O ×1; neighbours 2 Ti at 1.85–2.11 Å, 4 Sr at 2.57–2.86 Å
O ×1; neighbours 2 Mn at 1.95–1.98 Å, 1 Bi at 2.26 Å, 2 Sr at 2.55–2.97 Å
O ×1; neighbours 1 Mn at 1.84 Å, 1 Ti at 2.01 Å, 3 Sr at 2.56–2.85 Å
O ×1; neighbours 1 Mn at 1.91 Å, 1 Ti at 1.91 Å, 1 Bi at 2.65 Å, 3 Sr at 2.76–2.95 Å
O ×1; neighbours 2 Ti at 1.88–1.99 Å, 4 Sr at 2.51–3.06 Å
Volume 234.2 Å³ per formula unit, formation energy -2.772 eV/atom

* * *

### K4MgMn4O8
Space group P1 (No. 1), 17 atoms in the conventional cell
Cell: a = 6.094 Å, b = 6.098 Å, c = 7.462 Å, α = 107.68 °, β = 107.21 °, γ = 90.32 °
K ×1 at 0.9488 0.9768 0.0340; neighbours 5 O at 2.41–2.86 Å
K ×1 at 0.4996 0.0444 0.1677; neighbours 6 O at 2.68–3.40 Å
K ×1 at 0.0245 0.0463 0.4634; neighbours 5 O at 2.42–2.88 Å
K ×1 at 0.9600 0.4968 0.3330; neighbours 6 O at 2.68–3.47 Å
Mg ×1 at 0.1680 0.8326 0.7500; neighbours 4 O at 1.96–2.07 Å
Mn ×1 at 0.9334 0.4189 0.8638; neighbours 5 O at 2.07–2.27 Å, 1 Mn at 2.78 Å
Mn ×1 at 0.5710 0.5713 0.5990; neighbours 5 O at 1.89–2.22 Å
Mn ×1 at 0.5818 0.0650 0.6348; neighbours 5 O at 2.07–2.27 Å, 1 Mn at 2.78 Å
Mn ×1 at 0.4267 0.4299 0.9000; neighbours 5 O at 1.88–2.24 Å
O ×1 at 0.3395 0.7869 0.5592; neighbours 2 Mn at 1.95–2.07 Å, 1 Mg at 1.96 Å, 2 K at 2.57–2.68 Å
O ×1 at 0.2004 0.1866 0.8887; neighbours 2 Mn at 1.99–2.17 Å, 1 Mg at 2.07 Å, 3 K at 2.64–2.88 Å
O ×1 at 0.2109 0.6621 0.9403; neighbours 2 Mn at 1.95–2.07 Å, 1 Mg at 1.96 Å, 2 K at 2.57–2.68 Å
O ×1 at 0.8147 0.7981 0.6112; neighbours 2 Mn at 1.99–2.17 Å, 1 Mg at 2.07 Å, 3 K at 2.64–2.86 Å
O ×1 at 0.6583 0.6536 0.9252; neighbours 3 Mn at 1.88–2.27 Å, 3 K at 2.41–3.47 Å
O ×1 at 0.7611 0.3223 0.5574; neighbours 3 Mn at 1.92–2.21 Å, 3 K at 2.43–2.85 Å
O ×1 at 0.3471 0.3387 0.5720; neighbours 3 Mn at 1.89–2.27 Å, 3 K at 2.42–3.40 Å
O ×1 at 0.6753 0.2405 0.9412; neighbours 3 Mn at 1.92–2.21 Å, 3 K at 2.42–2.86 Å
Volume 251.0 Å³ per formula unit, formation energy −1.868 eV/atom

### MgCl2O6
Space group P-1 (No. 2), 9 atoms in the conventional cell
Cell: a = 3.536 Å, b = 6.299 Å, c = 7.420 Å, α = 73.25 °, β = 89.15 °, γ = 83.82 °
Mg ×1 at 0.0000 0.0000 0.0000; neighbours 2 O at 2.27 Å, 4 Cl at 2.41–2.43 Å
Cl ×2 at 0.5488 0.7391 0.1365; neighbours 2 Mg at 2.41–2.43 Å
O ×2 at 0.1268 0.2597 0.2846; neighbours 2 O at 1.24–1.29 Å
O ×2 at 0.9229 0.1092 0.2653; neighbours 1 O at 1.29 Å, 1 Mg at 2.27 Å
O ×2 at 0.0704 0.3205 0.4288; neighbours 1 O at 1.24 Å
Volume 157.3 Å³ per formula unit, formation energy −0.428 eV/atom

### ErCo2Ge2
Space group I4/mmm (No. 139), 10 atoms in the conventional cell
Cell: a = 3.921 Å, c = 10.046 Å
Er ×2 at 0.5000 0.5000 0.5000; neighbours 10 Ge at 3.05–3.76 Å, 8 Co at 3.19 Å, 4 Er at 3.92 Å
Co ×4 at 0.5000 0.0000 0.2500; neighbours 4 Ge at 2.33 Å, 4 Co at 2.77 Å, 4 Er at 3.19 Å
Ge ×4 at 0.5000 0.5000 0.1255; neighbours 4 Co at 2.33 Å, 1 Ge at 2.52 Å, 5 Er at 3.05–3.76 Å
Volume 77.2 Å³ per formula unit, formation energy −0.677 eV/atom

### CsMg30HfO31
Space group Pmm2 (No. 25), 63 atoms in the conventional cell
Cell: a = 8.519 Å, b = 8.562 Å, c = 8.676 Å
Cs ×1 at 0.5000 0.5000 0.9718; neighbours 14 O at 2.40–3.91 Å
Hf ×1 at 0.0000 0.5000 0.9744; neighbours 5 O at 1.94–2.47 Å
Mg ×1 at 0.5000 0.0000 0.0035; neighbours 6 O at 1.85–2.25 Å
Mg ×1 at 0.0000 0.0000 0.0048; neighbours 6 O at 2.06–2.21 Å
Mg ×1 at 0.5000 0.5000 0.4844; neighbours 6 O at 1.83–2.20 Å
Mg ×1 at 0.0000 0.5000 0.4922; neighbours 5 O at 2.02–2.16 Å
Mg ×1 at 0.5000 0.0000 0.4974; neighbours 6 O at 2.06–2.15 Å
Mg ×1 at 0.0000 0.0000 0.4997; neighbours 6 O at 2.11–2.17 Å
Mg ×4 at 0.2526 0.2385 0.0072; neighbours 6 O at 2.04–2.26 Å
Mg ×4 at 0.2499 0.2463 0.4971; neighbours 6 O at 2.11–2.21 Å
Mg ×2 at 0.2594 0.5000 0.7242; neighbours 4 O at 1.99–2.15 Å
Mg ×2 at 0.2523 0.0000 0.7508; neighbours 6 O at 2.11–2.17 Å
Mg ×2 at 0.2484 0.5000 0.2588; neighbours 6 O at 2.01–2.17 Å
Mg ×2 at 0.2503 0.0000 0.2544; neighbours 6 O at 2.11–2.20 Å
Mg ×2 at 0.5000 0.2426 0.7359; neighbours 6 O at 2.08–2.42 Å
Mg ×2 at 0.0000 0.2416 0.7473; neighbours 5 O at 2.07–2.25 Å
Mg ×2 at 0.5000 0.2449 0.2535; neighbours 6 O at 2.09–2.19 Å
Mg ×2 at 0.0000 0.2494 0.2531; neighbours 6 O at 2.12–2.17 Å
O ×1 at 0.5000 0.5000 0.6952; neighbours 5 Mg at 1.83–2.23 Å, 1 Cs at 2.40 Å
O ×1 at 0.5000 0.0000 0.7442; neighbours 6 Mg at 2.08–2.25 Å
O ×1 at 0.0000 0.0000 0.7501; neighbours 6 Mg at 2.07–2.21 Å
O ×1 at 0.5000 0.5000 0.2698; neighbours 5 Mg at 1.86–2.19 Å, 1 Cs at 2.59 Å
O ×1 at 0.0000 0.5000 0.2593; neighbours 5 Mg at 2.02–2.15 Å, 1 Hf at 2.47 Å
O ×1 at 0.5000 0.0000 0.2605; neighbours 6 Mg at 2.06–2.23 Å
O ×1 at 0.0000 0.0000 0.2548; neighbours 6 Mg at 2.12–2.17 Å
O ×4 at 0.2563 0.2510 0.7515; neighbours 6 Mg at 2.08–2.22 Å, 1 Cs at 3.54 Å
O ×4 at 0.2486 0.2467 0.2537; neighbours 6 Mg at 2.11–2.17 Å, 1 Cs at 3.91 Å
O ×2 at 0.2204 0.5000 0.0291; neighbours 1 Hf at 1.94 Å, 3 Mg at 2.01–2.26 Å, 1 Cs at 2.43 Å
O ×2 at 0.2434 0.0000 0.0007; neighbours 6 Mg at 2.04–2.20 Å
O ×2 at 0.2422 0.5000 0.4950; neighbours 6 Mg at 1.99–2.20 Å
O ×2 at 0.2474 0.0000 0.5033; neighbours 6 Mg at 2.11–2.16 Å
O ×2 at 0.5000 0.2160 0.0141; neighbours 5 Mg at 1.85–2.42 Å, 1 Cs at 2.46 Å
O ×2 at 0.0000 0.2411 0.0063; neighbours 5 Mg at 2.06–2.25 Å, 1 Hf at 2.23 Å
O ×2 at 0.5000 0.2428 0.4960; neighbours 6 Mg at 2.08–2.20 Å
O ×2 at 0.0000 0.2479 0.5027; neighbours 6 Mg at 2.12–2.17 Å
Volume 632.9 Å³ per formula unit, formation energy −2.872 eV/atom

### Mg2Ir5B2Ge
Space group P4/mbm (No. 127), 20 atoms in the conventional cell
Cell: a = 9.359 Å, c = 2.914 Å
Mg ×4 at 0.3250 0.8250 0.0000; neighbours 1 B at 2.65 Å, 10 Ir at 2.74–2.93 Å, 2 Mg at 2.91 Å
Ge ×2 at 0.5000 0.5000 0.0000; neighbours 8 Ir at 2.56 Å
B ×4 at 0.1251 0.6251 0.0000; neighbours 6 Ir at 2.16–2.21 Å, 1 Mg at 2.65 Å
Ir ×2 at 0.0000 0.5000 0.5000; neighbours 4 B at 2.21 Å, 4 Mg at 2.74 Å, 6 Ir at 2.77–2.91 Å
Ir ×8 at 0.5724 0.7125 0.5000; neighbours 2 B at 2.16 Å, 2 Ge at 2.56 Å, 6 Ir at 2.77–2.97 Å, 4 Mg at 2.80–2.93 Å
Volume 127.6 Å³ per formula unit, formation energy −0.465 eV/atom

### Sm2Fe12P7
Space group P-6 (No. 174), 21 atoms in the conventional cell
Cell: a = 9.029 Å, c = 3.655 Å
Sm ×1 at 0.6667 0.3333 0.0000; neighbours 9 P at 2.88–3.72 Å, 12 Fe at 3.00–3.18 Å, 2 Sm at 3.65 Å
Sm ×1 at 0.0000 0.0000 0.5000; neighbours 9 P at 2.85–3.76 Å, 12 Fe at 2.99–3.52 Å, 2 Sm at 3.65 Å
Fe ×3 at 0.7590 0.0370 0.0000; neighbours 4 P at 2.27–2.30 Å, 5 Fe at 2.45–2.79 Å, 3 Sm at 2.99–3.18 Å
Fe ×3 at 0.4869 0.5475 0.0000; neighbours 4 P at 2.14–2.29 Å, 7 Fe at 2.45–2.70 Å, 1 Sm at 3.08 Å
Fe ×3 at 0.7177 0.6186 0.5000; neighbours 4 P at 2.27–2.32 Å, 5 Fe at 2.60–2.65 Å, 3 Sm at 3.00–3.09 Å
Fe ×3 at 0.5497 0.7853 0.5000; neighbours 5 P at 2.29–2.55 Å, 9 Fe at 2.62–2.94 Å, 1 Sm at 3.52 Å
P ×3 at 0.7424 0.7776 0.0000; neighbours 7 Fe at 2.20–2.55 Å, 3 Sm at 2.85–3.72 Å
P ×3 at 0.4461 0.3784 0.5000; neighbours 7 Fe at 2.29–2.32 Å, 3 Sm at 2.88–3.76 Å
P ×1 at 0.3333 0.6667 0.0000; neighbours 9 Fe at 2.14–2.49 Å
Volume 258.0 Å³ per formula unit, formation energy −0.650 eV/atom